## Crystal structures (calculated, ±1.2 kcal/mol per atom)

### Li8NiFe7P12O48
Space group P1 (No. 1), 76 atoms in the conventional cell
Cell: a = 8.323 Å, b = 8.535 Å, c = 11.831 Å, α = 89.72 °, β = 89.55 °, γ = 89.85 °
Li: neighbours 4 O at 1.87–2.08 Å
Fe: neighbours 6 O at 1.80–2.21 Å
Ni: neighbours 6 O at 1.85–1.93 Å
P: neighbours 4 O at 1.50–1.59 Å
O: neighbours 1 P at 1.50–1.59 Å, 0 to 1 Fe at 1.80–2.21 Å, 0 to 1 Li at 1.87–2.08 Å, 0 to 1 Ni at 1.85–1.93 Å
Volume 840.3 Å³ per formula unit, formation energy -3879 kcal/mol

---

### GdErRu2
Space group Fm-3m (No. 225), 16 atoms in the conventional cell
Cell: a = 6.745 Å
Gd ×4 at 0.0000 0.5000 0.0000; neighbours 8 Ru at 2.92 Å, 6 Er at 3.37 Å, 12 Gd at 4.77 Å
Er ×4 at 0.0000 0.0000 0.0000; neighbours 8 Ru at 2.92 Å, 6 Gd at 3.37 Å
Ru ×8 at 0.7500 0.7500 0.7500; neighbours 4 Gd at 2.92 Å, 4 Er at 2.92 Å, 6 Ru at 3.37 Å
Volume 76.7 Å³ per formula unit, formation energy -25 kcal/mol
Same arrangement of atoms: YHoIr2

---

### SmAl3
Space group P6_3/mmc (No. 194), 8 atoms in the conventional cell
Cell: a = 6.336 Å, c = 4.596 Å
Sm ×2 at 0.6667 0.3333 0.2500; neighbours 12 Al at 3.09–3.18 Å, 8 Sm at 4.32–4.60 Å
Al ×6 at 0.8545 0.1455 0.7500; neighbours 6 Al at 2.77–2.80 Å, 4 Sm at 3.09–3.18 Å
Volume 79.9 Å³ per formula unit, formation energy -45 kcal/mol
Same arrangement of atoms: CeAg3

## Crystal structures (±3 kJ/mol per atom)

Na10Zn2Zr6Si7S5O48
Space group P1 (No. 1), 234 atoms in the conventional cell
Cell: a = 8.990 Å, b = 15.582 Å, c = 22.312 Å, α = 90.17 °, β = 90.48 °, γ = 90.20 °
Na: neighbours 5 to 8 O at 2.26–3.05 Å
Zr: neighbours 6 O at 1.92–2.34 Å
Zn: neighbours 4 to 6 O at 1.89–2.31 Å
Si: neighbours 4 O at 1.58–1.66 Å
S: neighbours 4 O at 1.44–1.51 Å
O: neighbours 0 to 1 S at 1.44–1.51 Å, 0 to 1 Zr at 1.92–2.34 Å, 0 to 3 Na at 2.26–3.05 Å, 0 to 1 Si at 1.58–1.66 Å, 0 to 1 Zn at 1.89–2.31 Å
Volume 1041.8 Å³ per formula unit, formation energy -19989 kJ/mol

Li5Fe2C2P2O14
Space group P-1 (No. 2), 50 atoms in the conventional cell
Cell: a = 6.293 Å, b = 9.347 Å, c = 10.005 Å, α = 62.47 °, β = 86.04 °, γ = 83.79 °
Li ×2 at 0.2627 0.8946 0.7043; neighbours 5 O at 1.97–2.45 Å
Li ×2 at 0.5264 0.7657 0.5431; neighbours 4 O at 1.91–2.03 Å
Li ×2 at 0.0574 0.7523 0.5093; neighbours 4 O at 1.95–2.06 Å
Li ×2 at 0.5081 0.7686 0.0538; neighbours 4 O at 1.95–2.08 Å
Li ×2 at 0.0400 0.7482 0.0131; neighbours 4 O at 1.96–2.07 Å
Fe ×2 at 0.2463 0.3459 0.6679; neighbours 6 O at 1.95–2.12 Å
Fe ×2 at 0.2419 0.3404 0.1779; neighbours 6 O at 2.05–2.21 Å
P ×2 at 0.7430 0.4129 0.6828; neighbours 4 O at 1.53–1.55 Å
P ×2 at 0.7398 0.4236 0.1822; neighbours 4 O at 1.52–1.56 Å
C ×2 at 0.7568 0.9507 0.6158; neighbours 3 O at 1.26–1.31 Å
C ×2 at 0.7522 0.9480 0.1463; neighbours 3 O at 1.26–1.30 Å
O ×2 at 0.7309 0.9219 0.7516; neighbours 1 C at 1.26 Å, 1 Fe at 2.21 Å
O ×2 at 0.4452 0.6861 0.7639; neighbours 1 P at 1.54 Å, 2 Li at 2.00–2.03 Å, 1 Fe at 2.05 Å
O ×2 at 0.7975 0.8276 0.5867; neighbours 1 C at 1.31 Å, 2 Li at 1.96–2.00 Å, 1 Fe at 2.16 Å
O ×2 at 0.2013 0.5490 0.6833; neighbours 1 P at 1.56 Å, 1 Fe at 1.96 Å, 1 Li at 2.06 Å
O ×2 at 0.2604 0.9058 0.4969; neighbours 1 C at 1.29 Å, 3 Li at 1.95–2.03 Å
O ×2 at 0.5535 0.3089 0.7248; neighbours 1 P at 1.53 Å, 1 Fe at 2.00 Å, 1 Li at 2.01 Å
O ×2 at 0.6817 0.5775 0.5454; neighbours 1 P at 1.55 Å, 1 Li at 1.91 Å, 1 Fe at 1.95 Å
O ×2 at 0.2723 0.1009 0.7104; neighbours 1 C at 1.29 Å, 1 Li at 1.97 Å, 1 Fe at 2.12 Å
O ×2 at 0.9396 0.3322 0.6361; neighbours 1 P at 1.54 Å, 1 Li at 1.95 Å, 1 Fe at 2.00 Å
O ×2 at 0.7851 0.8331 0.1062; neighbours 1 C at 1.30 Å, 2 Li at 2.07 Å, 1 Fe at 2.11 Å
O ×2 at 0.2050 0.5662 0.1807; neighbours 1 P at 1.53 Å, 1 Li at 2.00 Å, 1 Fe at 2.11 Å
O ×2 at 0.2575 0.9035 0.9451; neighbours 1 C at 1.26 Å, 3 Li at 1.95–2.45 Å
O ×2 at 0.6845 0.5864 0.0475; neighbours 1 P at 1.52 Å, 1 Li at 1.95 Å, 1 Fe at 2.07 Å
O ×2 at 0.9266 0.3244 0.1485; neighbours 1 P at 1.53 Å, 2 Li at 2.01–2.30 Å, 1 Fe at 2.06 Å
Volume 259.3 Å³ per formula unit, formation energy -5302 kJ/mol